## Crystal structure (calculated, ±0.03 eV/atom)

LiCoPO4
Space group P6_3 (No. 173), 126 atoms in the conventional cell
Cell: a = 14.819 Å, c = 7.805 Å
Li ×6 at 0.6906 0.6907 0.9776
Li ×6 at 0.0121 0.6497 0.0540
Li ×2 at 0.6667 0.3333 0.1984
Li ×2 at 0.0000 0.0000 0.3464
Li ×2 at 0.6667 0.3333 0.7109
Co ×6 at 0.8614 0.7752 0.2979
Co ×6 at 0.5733 0.4651 0.2507
Co ×6 at 0.8068 0.5570 0.7796
P ×6 at 0.8640 0.7747 0.6933
P ×6 at 0.5813 0.4760 0.8697
P ×6 at 0.7953 0.5527 0.3736
O ×6 at 0.8877 0.8774 0.7802
O ×6 at 0.8013 0.7599 0.5290
O ×6 at 0.9670 0.7776 0.6494
O ×6 at 0.7988 0.6841 0.8167
O ×6 at 0.5646 0.5467 0.7464
O ×6 at 0.8729 0.6516 0.2757
O ×6 at 0.6908 0.5487 0.4045
O ×6 at 0.6295 0.5376 0.0348
O ×6 at 0.8481 0.5538 0.5430
O ×6 at 0.6573 0.4454 0.7912
O ×6 at 0.4761 0.3769 0.9094
O ×6 at 0.7763 0.4571 0.2677
Volume 82.5 Å³ per formula unit, formation energy -2.267 eV/atom